## Crystal structures (calculated, machine-learned potential, ±0.7 kcal/mol per atom)

### Li2NbOF5
Space group Cm (No. 8), 18 atoms in the conventional cell
Cell: a = 4.914 Å, b = 8.510 Å, c = 4.538 Å, β = 90.38 °
Li ×4 at 0.4910 0.1612 0.4878; neighbours 5 F at 1.91–2.13 Å, 1 O at 2.08 Å
Nb ×2 at 0.9754 0.0000 0.9799; neighbours 1 O at 1.73 Å, 5 F at 1.95–2.11 Å
O ×2 at 0.6902 0.0000 0.7561; neighbours 1 Nb at 1.73 Å, 2 Li at 2.08 Å
F ×2 at 0.3224 0.0000 0.2572; neighbours 2 Li at 1.91 Å, 1 Nb at 2.11 Å
F ×4 at 0.1682 0.1620 0.7587; neighbours 1 Nb at 1.95 Å, 2 Li at 2.01–2.13 Å
F ×4 at 0.3468 0.6607 0.2569; neighbours 1 Nb at 1.96 Å, 2 Li at 1.97–2.04 Å
Volume 94.9 Å³ per formula unit, formation energy -662 kcal/mol

### LiNbO2F2
Space group P2_1/c (No. 14), 24 atoms in the conventional cell
Cell: a = 7.423 Å, b = 4.993 Å, c = 7.380 Å, β = 102.38 °
Li ×4 at 0.6443 0.7447 0.3342; neighbours 4 F at 1.90–2.15 Å, 2 O at 2.15–2.45 Å
Nb ×4 at 0.8335 0.2335 0.1601; neighbours 4 O at 1.79–2.20 Å, 2 F at 1.99–2.03 Å
O ×4 at 0.9428 0.9250 0.3034; neighbours 2 Nb at 1.89–1.94 Å, 1 Li at 2.45 Å
O ×4 at 0.8074 0.3972 0.4296; neighbours 2 Nb at 1.79–2.20 Å, 1 Li at 2.15 Å
F ×4 at 0.6886 0.5650 0.0823; neighbours 1 Nb at 1.99 Å, 2 Li at 2.03–2.15 Å
F ×4 at 0.5901 0.0793 0.1931; neighbours 2 Li at 1.90–1.96 Å, 1 Nb at 2.03 Å
Volume 66.8 Å³ per formula unit, formation energy -423 kcal/mol

### Li5Nb3OF18
Space group I4 (No. 79), 108 atoms in the conventional cell
Cell: a = 12.579 Å, c = 8.993 Å
Li ×8 at 0.4370 0.7165 0.4655; neighbours 5 F at 1.84–2.22 Å
Li ×8 at 0.5898 0.7760 0.8710; neighbours 4 F at 1.83–1.92 Å
Li ×4 at 0.5000 0.0000 0.9508; neighbours 4 F at 1.85–1.89 Å
Nb ×2 at 0.5000 0.5000 0.7790; neighbours 2 O at 1.71–2.39 Å, 4 F at 1.94 Å
Nb ×2 at 0.0000 0.0000 0.7351; neighbours 1 O at 1.71 Å, 4 F at 1.92 Å
Nb ×8 at 0.3222 0.8302 0.9852; neighbours 7 F at 1.86–2.04 Å
O ×2 at 0.0000 0.0000 0.0886; neighbours 1 Nb at 1.71 Å
O ×2 at 0.5000 0.5000 0.0445; neighbours 2 Nb at 1.71–2.39 Å
F ×8 at 0.5349 0.6484 0.8117; neighbours 1 Li at 1.83 Å, 1 Nb at 1.94 Å
F ×8 at 0.4633 0.6419 0.2931; neighbours 1 Li at 1.84 Å, 1 Nb at 1.92 Å
F ×8 at 0.3807 0.6993 0.0338; neighbours 1 Nb at 1.86 Å
F ×8 at 0.5977 0.6879 0.5193; neighbours 1 Nb at 1.94 Å, 2 Li at 2.11–2.22 Å
F ×8 at 0.7040 0.2246 0.4574; neighbours 2 Li at 1.88–1.92 Å, 1 Nb at 2.01 Å
F ×8 at 0.3269 0.8256 0.7786; neighbours 1 Nb at 1.86 Å
F ×8 at 0.4818 0.8541 0.9602; neighbours 2 Li at 1.85 Å, 1 Nb at 2.04 Å
F ×8 at 0.5115 0.8499 0.4525; neighbours 2 Li at 1.89–1.93 Å, 1 Nb at 2.04 Å
F ×8 at 0.3462 0.8689 0.1899; neighbours 1 Li at 1.92 Å, 1 Nb at 1.93 Å
Volume 355.7 Å³ per formula unit, formation energy -1978 kcal/mol


## Crystal structures (±3 kJ/mol per atom)

LiSrNb2O6F
Space group Pc (No. 7), 22 atoms in the conventional cell
Cell: a = 10.354 Å, b = 5.519 Å, c = 5.503 Å, β = 104.98 °
Sr ×2 at 0.0199 0.7605 0.0195
Li ×2 at 0.5046 0.5078 0.9992
Nb ×2 at 0.2289 0.7448 0.6117
Nb ×2 at 0.7849 0.2755 0.9154
O ×2 at 0.9800 0.7963 0.4740
O ×2 at 0.2028 0.0009 0.3490
O ×2 at 0.4016 0.6834 0.6947
O ×2 at 0.6079 0.3197 0.8014
O ×2 at 0.1725 0.5025 0.8359
O ×2 at 0.8208 0.4410 0.2219
F ×2 at 0.7761 0.0609 0.5775
Volume 151.9 Å³ per formula unit, formation energy -3163 kJ/mol

---

LiSrNb2O6F
Space group I-4m2 (No. 119), 22 atoms in the conventional cell
Cell: a = 3.821 Å, c = 20.008 Å
Sr ×2 at 0.5000 0.0000 0.2500
Li ×2 at 0.5000 0.5000 0.5000
Nb ×4 at 0.0000 0.5000 0.3689
O ×4 at 0.0000 0.5000 0.4570
O ×4 at 0.5000 0.5000 0.3448
O ×4 at 0.0000 0.0000 0.3427
F ×2 at 0.5000 0.0000 0.7500
Volume 146.1 Å³ per formula unit, formation energy -3269 kJ/mol